Relaxed crystal structures (computed, ±1.2 kcal/mol per atom)

### PmTa3
Space group Fm-3m (No. 225), 16 atoms in the conventional cell
Cell: a = 6.842 Å
Pm ×4 at 0.0000 0.0000 0.0000; neighbours 14 Ta at 2.96–3.42 Å, 12 Pm at 4.84 Å
Ta ×8 at 0.2500 0.7500 0.7500; neighbours 10 Ta at 2.96–3.42 Å, 4 Pm at 2.96 Å
Ta ×4 at 0.5000 0.0000 0.0000; neighbours 8 Ta at 2.96 Å, 6 Pm at 3.42 Å
Volume 80.1 Å³ per formula unit, formation energy 39 kcal/mol
Same arrangement of atoms: TbTa3

### TbPm3
Space group P6_3/mmc (No. 194), 8 atoms in the conventional cell
Cell: a = 7.201 Å, c = 5.781 Å
Tb ×2 at 0.6667 0.3333 0.2500; neighbours 12 Pm at 3.56–3.60 Å
Pm ×6 at 0.3345 0.1672 0.7500; neighbours 4 Tb at 3.56–3.60 Å, 8 Pm at 3.56–3.61 Å
Volume 129.8 Å³ per formula unit, formation energy 1 kcal/mol
Same arrangement of atoms: Cs3K, Tl3Pb, Tl3Sn, YLu3